TlSr2MgCu2YO7 polymorphs (calculated, ±9 kJ/mol)

a) P1, 197.5 Å³ per formula unit, relative energy 30.8 kJ/mol; a = 3.745 Å, b = 3.815 Å, c = 14.037 Å, α = 97.0 °, β = 97.0 °, γ = 90.0 °
   Sr: 8 to 9 O at 2.54–2.98 Å
   Y: 8 O at 2.34–2.43 Å
   Mg: 3 O at 1.89–2.04 Å
   Tl: 3 O at 2.22–3.03 Å
   Cu: 5 O at 1.88–2.41 Å
   O: 0 to 2 Cu at 1.88–2.41 Å, 0 to 2 Y at 2.34–2.43 Å, 1 to 4 Sr at 2.54–2.98 Å, 0 to 2 Tl at 2.22–3.03 Å, 0 to 2 Mg at 1.89–2.04 Å

b) P1, 206.9 Å³ per formula unit, relative energy 0.0 kJ/mol; a = 3.541 Å, b = 5.441 Å, c = 10.831 Å, α = 84.7 °, β = 84.6 °, γ = 88.5 °
   Sr: 6 O at 2.39–2.88 Å
   Y: 6 O at 2.20–2.45 Å
   Mg: 5 O at 2.00–2.16 Å
   Tl: 4 O at 2.15–2.21 Å
   Cu: 2 to 3 O at 1.82–2.21 Å
   O: 0 to 1 Cu at 1.82–2.21 Å, 0 to 2 Mg at 2.00–2.16 Å, 0 to 2 Y at 2.20–2.45 Å, 1 to 2 Sr at 2.39–2.88 Å, 0 to 2 Tl at 2.15–2.21 Å

c) Pm, 217.6 Å³ per formula unit, relative energy 333.6 kJ/mol; a = 3.818 Å, b = 3.792 Å, c = 15.026 Å, β = 90.1 °
   Sr: 5 to 9 O at 2.41–2.91 Å
   Y: 8 O at 2.26–2.64 Å
   Mg: 4 O at 2.18–2.20 Å
   Tl: 6 O at 2.13–3.08 Å
   Cu: 4 to 5 O at 1.90–2.29 Å
   O: 0 to 2 Cu at 1.90–2.29 Å, 0 to 2 Y at 2.26–2.64 Å, 0 to 4 Sr at 2.41–2.91 Å, 0 to 2 Mg at 2.18–2.20 Å, 0 to 4 Tl at 2.13–3.08 Å